## Crystal structures (calculated, ±0.05 eV per atom)

Mg14HfNb
Space group P-6m2 (No. 187), 16 atoms in the conventional cell
Cell: a = 6.339 Å, c = 9.994 Å
Hf ×1 at 0.0000 0.0000 0.5000
Mg ×3 at 0.0004 0.5002 0.0000
Mg ×3 at 0.0064 0.5032 0.5000
Mg ×6 at 0.1603 0.8397 0.2455
Mg ×2 at 0.6667 0.3333 0.2548
Nb ×1 at 0.0000 0.0000 0.0000
Volume 347.8 Å³ per formula unit, formation energy 2.08 eV per formula unit

Rb
Space group Fm-3m (No. 225), 4 atoms in the conventional cell
Cell: a = 6.988 Å
Rb ×4 at 0.0000 0.0000 0.0000
Volume 85.3 Å³ per formula unit, formation energy 0.00 eV per formula unit

* * *

## Crystal structure (±0.05 eV/atom)

MnNiGa
Space group P6_3/mmc (No. 194), 6 atoms in the conventional cell
Cell: a = 4.127 Å, c = 5.311 Å
Mn ×2 at 0.0000 0.0000 0.0000
Ga ×2 at 0.3333 0.6667 0.2500
Ni ×2 at 0.3333 0.6667 0.7500
Volume 39.2 Å³ per formula unit, formation energy -0.354 eV/atom